Crystal structures (computed, ±0.05 eV per atom)

### K2Na2BaTi4W4Si8O28
Space group Cm (No. 8), 98 atoms in the conventional cell
Cell: a = 13.934 Å, b = 13.864 Å, c = 7.726 Å, β = 116.05 °
K ×2 at 0.7855 0.0000 0.9712; neighbours 9 O at 2.72–3.45 Å
K ×2 at 0.9697 0.0000 0.6167; neighbours 9 O at 2.69–3.43 Å
Ba ×2 at 0.4772 0.0000 0.6083; neighbours 7 O at 2.72–3.06 Å
Na ×4 at 0.4817 0.2510 0.2544; neighbours 5 O at 2.25–2.60 Å
Ti ×4 at 0.3739 0.2259 0.7767; neighbours 6 O at 1.84–2.13 Å
Ti ×4 at 0.6173 0.7593 0.7678; neighbours 6 O at 1.93–2.24 Å
Si ×4 at 0.1568 0.1083 0.4835; neighbours 4 O at 1.58–1.69 Å
Si ×4 at 0.7057 0.8925 0.5315; neighbours 4 O at 1.59–1.65 Å
Si ×4 at 0.5662 0.6106 0.0394; neighbours 4 O at 1.60–1.66 Å
Si ×4 at 0.5699 0.8915 0.0859; neighbours 4 O at 1.58–1.63 Å
W ×4 at 0.3145 0.1698 0.3551; neighbours 4 O at 2.13–2.67 Å, 1 W at 2.39 Å
W ×4 at 0.3036 0.0990 0.0652; neighbours 3 O at 2.14–2.24 Å, 2 W at 2.39–2.75 Å
O ×4 at 0.6114 0.8794 0.3147; neighbours 2 Si at 1.61 Å, 1 Na at 2.45 Å
O ×2 at 0.1090 0.0000 0.4614; neighbours 2 Si at 1.62 Å, 1 K at 2.69 Å
O ×2 at 0.7598 0.0000 0.5466; neighbours 2 Si at 1.65 Å, 2 K at 2.73–3.14 Å
O ×4 at 0.6512 0.8878 0.6747; neighbours 1 Si at 1.59 Å, 1 Ti at 2.05 Å, 1 K at 2.72 Å, 1 Ba at 2.73 Å
O ×4 at 0.5829 0.6763 0.5375; neighbours 1 Si at 1.58 Å, 1 Ti at 1.99 Å, 1 Na at 2.25 Å, 1 K at 3.11 Å
O ×4 at 0.2712 0.2191 0.8646; neighbours 2 Ti at 1.84–2.02 Å, 1 W at 2.18 Å
O ×4 at 0.4420 0.1261 0.9980; neighbours 1 Si at 1.62 Å, 1 Ti at 2.08 Å, 1 W at 2.24 Å, 1 Na at 2.50 Å
O ×4 at 0.7970 0.8144 0.5679; neighbours 1 Si at 1.60 Å, 1 Ti at 1.93 Å, 1 W at 2.67 Å, 1 K at 3.43 Å
O ×2 at 0.5958 0.0000 0.0354; neighbours 2 Si at 1.63 Å, 1 K at 2.90 Å, 1 Ba at 2.97 Å
O ×2 at 0.0272 0.0000 0.0447; neighbours 2 Si at 1.63 Å, 2 K at 3.04–3.16 Å
O ×4 at 0.6265 0.8204 0.9995; neighbours 1 Si at 1.58 Å, 1 Ti at 1.93 Å, 1 K at 3.40 Å
O ×4 at 0.4591 0.3266 0.9566; neighbours 1 Si at 1.60 Å, 1 Ti at 1.96 Å, 1 Na at 2.42 Å, 1 K at 3.45 Å
O ×4 at 0.4521 0.1944 0.6204; neighbours 2 Ti at 2.00–2.17 Å, 1 W at 2.13 Å, 1 Ba at 2.72 Å
O ×4 at 0.6407 0.6464 0.2647; neighbours 2 Si at 1.66–1.69 Å, 1 W at 2.23 Å, 1 Na at 2.60 Å
O ×4 at 0.1338 0.1180 0.9178; neighbours 1 Si at 1.60 Å, 1 W at 2.14 Å, 1 Ti at 2.24 Å, 1 K at 2.94 Å
O ×4 at 0.2846 0.1111 0.5951; neighbours 1 Si at 1.60 Å, 1 Ti at 2.13 Å, 1 W at 2.23 Å, 1 Ba at 3.06 Å
Volume 670.5 Å³ per formula unit, formation energy −122.81 eV per formula unit

### Ba12MnRu5Cl4O24
Space group P-3m1 (No. 164), 46 atoms in the conventional cell
Cell: a = 5.783 Å, c = 29.658 Å
Ba ×2 at 0.3333 0.6667 0.8929; neighbours 9 O at 2.64–2.92 Å, 1 Cl at 3.11 Å
Ba ×2 at 0.3333 0.6667 0.3954; neighbours 9 O at 2.66–2.92 Å, 1 Cl at 3.14 Å
Ba ×2 at 0.3333 0.6667 0.6811; neighbours 3 O at 2.52 Å, 4 Cl at 3.17–3.45 Å
Ba ×2 at 0.3333 0.6667 0.1822; neighbours 3 O at 2.53 Å, 4 Cl at 3.18–3.45 Å
Ba ×2 at 0.3333 0.6667 0.5376; neighbours 12 O at 2.90–2.96 Å
Ba ×2 at 0.3333 0.6667 0.0394; neighbours 12 O at 2.89–2.98 Å
Mn ×1 at 0.0000 0.0000 0.5000; neighbours 6 O at 1.91 Å, 2 Ru at 2.60 Å
Ru ×2 at 0.0000 0.0000 0.9123; neighbours 6 O at 1.87–2.08 Å, 1 Ru at 2.60 Å
Ru ×2 at 0.0000 0.0000 0.4123; neighbours 6 O at 1.86–2.07 Å, 1 Mn at 2.60 Å
Ru ×1 at 0.0000 0.0000 0.0000; neighbours 6 O at 1.98 Å, 2 Ru at 2.60 Å
Cl ×2 at 0.3333 0.6667 0.7880; neighbours 5 Ba at 3.11–3.45 Å
Cl ×2 at 0.3333 0.6667 0.2894; neighbours 5 Ba at 3.14–3.45 Å
O ×6 at 0.3213 0.1606 0.8802; neighbours 1 Ru at 1.87 Å, 4 Ba at 2.53–2.95 Å
O ×6 at 0.3228 0.1614 0.3810; neighbours 1 Ru at 1.86 Å, 4 Ba at 2.52–2.96 Å
O ×6 at 0.2996 0.1498 0.5396; neighbours 1 Mn at 1.91 Å, 1 Ru at 2.07 Å, 4 Ba at 2.66–2.94 Å
O ×6 at 0.3112 0.1556 0.0412; neighbours 2 Ru at 1.98–2.08 Å, 4 Ba at 2.64–2.98 Å
Volume 859.0 Å³ per formula unit, formation energy −107.94 eV per formula unit

### Al
Space group P6_3/mmc (No. 194), 2 atoms in the conventional cell
Cell: a = 2.837 Å, c = 4.701 Å
Al ×2 at 0.6667 0.3333 0.7500; neighbours 12 Al at 2.84–2.86 Å
Volume 16.4 Å³ per formula unit, formation energy 0.04 eV per formula unit
Same arrangement of atoms: Ni, Ho, Pd, Tb

### Li2Co4O7F
Space group Cm (No. 8), 28 atoms in the conventional cell
Cell: a = 9.765 Å, b = 5.637 Å, c = 5.640 Å, β = 124.74 °
Li ×2 at 0.4984 0.0000 0.0021; neighbours 5 O at 1.98–2.00 Å, 1 F at 1.99 Å
Li ×2 at 0.3802 0.5000 0.1314; neighbours 1 F at 1.85 Å, 3 O at 1.89–1.95 Å
Co ×2 at 0.1163 0.0000 0.8624; neighbours 4 O at 1.84–1.93 Å
Co ×4 at 0.2480 0.2468 0.5042; neighbours 5 O at 1.84–1.93 Å, 1 F at 1.95 Å
Co ×2 at 0.0025 0.5000 0.4920; neighbours 6 O at 1.81–1.95 Å
O ×2 at 0.2369 0.5000 0.7111; neighbours 3 Co at 1.88 Å, 1 Li at 1.95 Å
O ×4 at 0.0198 0.7314 0.2884; neighbours 2 Co at 1.81–1.84 Å, 2 Li at 1.89–1.99 Å
O ×4 at 0.4853 0.2331 0.7222; neighbours 3 Co at 1.84–1.92 Å, 1 Li at 2.00 Å
O ×2 at 0.2525 0.0000 0.7258; neighbours 3 Co at 1.85–1.88 Å, 1 Li at 1.98 Å
O ×2 at 0.2599 0.0000 0.2788; neighbours 4 Co at 1.93–1.95 Å
F ×2 at 0.2462 0.5000 0.2663; neighbours 2 Li at 1.85–1.99 Å, 2 Co at 1.95 Å
Volume 127.5 Å³ per formula unit, formation energy −21.56 eV per formula unit

### Cs2KAuF6
Space group Fm-3m (No. 225), 40 atoms in the conventional cell
Cell: a = 9.187 Å
Cs ×8 at 0.7500 0.2500 0.2500; neighbours 12 F at 3.25 Å
K ×4 at 0.0000 0.0000 0.0000; neighbours 6 F at 2.50 Å
Au ×4 at 0.0000 0.5000 0.0000; neighbours 6 F at 2.09 Å
F ×24 at 0.5000 0.0000 0.2276; neighbours 1 Au at 2.09 Å, 1 K at 2.50 Å, 4 Cs at 3.25 Å
Volume 193.8 Å³ per formula unit, formation energy −22.20 eV per formula unit
Same arrangement of atoms: Ca2GaVO6, Cs2KSmCl6, TbEu2SbO6, Rb2NaCuF6

### Pr2MnSn4
Space group Amm2 (No. 38), 14 atoms in the conventional cell
Cell: a = 4.437 Å, b = 4.517 Å, c = 17.886 Å
Pr ×2 at 0.5000 0.5000 0.3960; neighbours 10 Sn at 3.24–3.40 Å, 1 Mn at 3.82 Å, 6 Pr at 4.35–4.52 Å
Pr ×2 at 0.0000 0.0000 0.1054; neighbours 10 Sn at 3.38–3.79 Å, 4 Mn at 3.45 Å, 6 Pr at 4.35–4.52 Å
Mn ×2 at 0.5000 0.5000 0.1826; neighbours 5 Sn at 2.58–2.68 Å, 5 Pr at 3.45–3.82 Å
Sn ×2 at 0.5000 0.5000 0.0384; neighbours 1 Mn at 2.58 Å, 2 Sn at 2.89 Å, 6 Pr at 3.38–3.40 Å
Sn ×2 at 0.0000 0.0000 0.4353; neighbours 2 Sn at 2.89 Å, 6 Pr at 3.24–3.79 Å
Sn ×2 at 0.5000 0.0000 0.2630; neighbours 2 Mn at 2.68 Å, 4 Sn at 3.17 Å, 4 Pr at 3.28–3.59 Å
Sn ×2 at 0.0000 0.5000 0.2637; neighbours 2 Mn at 2.65 Å, 4 Sn at 3.17 Å, 4 Pr at 3.24–3.62 Å
Volume 179.3 Å³ per formula unit, formation energy −4.50 eV per formula unit

### NaTb3
Space group P6_3/mmc (No. 194), 8 atoms in the conventional cell
Cell: a = 7.140 Å, c = 5.782 Å
Na ×2 at 0.6667 0.3333 0.2500; neighbours 12 Tb at 3.57 Å
Tb ×6 at 0.1639 0.8361 0.2500; neighbours 8 Tb at 3.51–3.63 Å, 4 Na at 3.57 Å
Volume 127.6 Å³ per formula unit, formation energy 1.18 eV per formula unit
Same arrangement of atoms: Sc3As, Rb3Yb, Cu3Ge, Pm3Y

### Cu3YW6O24
Space group P2/c (No. 13), 68 atoms in the conventional cell
Cell: a = 9.212 Å, b = 5.674 Å, c = 17.415 Å, β = 121.41 °
Y ×2 at 0.0000 0.3278 0.7500; neighbours 8 O at 2.13–3.11 Å
Cu ×4 at 0.1660 0.6820 0.9153; neighbours 6 O at 1.93–2.06 Å
Cu ×2 at 0.5000 0.6629 0.2500; neighbours 6 O at 1.93–2.05 Å
W ×4 at 0.5768 0.8089 0.0804; neighbours 6 O at 1.75–2.25 Å
W ×4 at 0.2764 0.8242 0.7551; neighbours 6 O at 1.76–2.16 Å
W ×4 at 0.9296 0.8171 0.4241; neighbours 6 O at 1.77–2.15 Å
O ×4 at 0.1638 0.6568 0.0253; neighbours 1 W at 1.77 Å, 1 Cu at 1.93 Å
O ×4 at 0.8274 0.6486 0.6958; neighbours 1 W at 1.87 Å, 1 Cu at 1.98 Å, 1 Y at 2.27 Å
O ×4 at 0.4982 0.6477 0.3605; neighbours 1 W at 1.77 Å, 1 Cu at 1.93 Å
O ×4 at 0.6341 0.1040 0.0269; neighbours 2 W at 1.93–2.11 Å, 1 Cu at 1.99 Å
O ×4 at 0.2984 0.1089 0.6918; neighbours 2 W at 2.02–2.06 Å, 1 Cu at 2.05 Å
O ×4 at 0.9656 0.0895 0.3556; neighbours 1 Cu at 2.04 Å, 2 W at 2.08–2.11 Å, 1 Y at 3.11 Å
O ×4 at 0.9951 0.4120 0.8737; neighbours 1 W at 1.84 Å, 1 Cu at 2.04 Å, 1 Y at 2.23 Å
O ×4 at 0.6629 0.4078 0.5437; neighbours 1 W at 1.75 Å, 1 Cu at 2.06 Å
O ×4 at 0.3300 0.4057 0.2063; neighbours 1 W at 1.76 Å, 1 Cu at 1.98 Å
O ×4 at 0.1310 0.1141 0.0214; neighbours 2 W at 1.79–2.15 Å
O ×4 at 0.7854 0.1014 0.6820; neighbours 2 W at 1.88–2.16 Å, 1 Y at 2.13 Å
O ×4 at 0.4737 0.1135 0.3539; neighbours 2 W at 1.77–2.25 Å
Volume 388.5 Å³ per formula unit, formation energy −63.43 eV per formula unit